Sb2Se3 polymorphs (calculated, machine-learned potential, ±7 meV/atom)

A) Pnma, 142.3 Å³ per formula unit, relative energy 65 meV/atom; a = 12.131 Å, b = 3.804 Å, c = 12.341 Å
   Sb (0.977, 0.250, 0.243): 3 Se at 2.59–2.64 Å
   Sb (0.742, 0.250, 0.063): 3 Se at 2.59–2.64 Å
   Se (0.111, 0.250, 0.969): 2 Sb at 2.64 Å
   Se (0.265, 0.250, 0.228): 2 Sb at 2.59 Å
   Se (0.984, 0.250, 0.613): 2 Sb at 2.64 Å

B) Pnma, 142.1 Å³ per formula unit, relative energy 63 meV/atom; a = 12.297 Å, b = 3.799 Å, c = 12.172 Å
   Sb (0.970, 0.250, 0.262): 3 Se at 2.59–2.63 Å
   Sb (0.255, 0.250, 0.444): 3 Se at 2.59–2.63 Å
   Se (0.892, 0.250, 0.539): 2 Sb at 2.63 Å
   Se (0.759, 0.250, 0.269): 2 Sb at 2.59 Å
   Se (0.015, 0.250, 0.887): 2 Sb at 2.63 Å

C) Pnma, 134.0 Å³ per formula unit, relative energy 0 meV/atom; a = 11.734 Å, b = 3.958 Å, c = 11.546 Å
   Sb (0.148, 0.750, 0.538): 5 Se at 2.59–2.98 Å
   Sb (0.029, 0.250, 0.828): 3 Se at 2.66 Å
   Se (0.946, 0.750, 0.629): 3 Sb at 2.59–2.98 Å
   Se (0.214, 0.250, 0.695): 3 Sb at 2.66–2.79 Å
   Se (0.630, 0.750, 0.555): 2 Sb at 2.67 Å